Polymorphs of HoCuGe (computed, from a machine-learned potential, ±1.9 kJ/mol)

1) P6_3mc, 54.9 Å³ per formula unit, relative energy 0.0 kJ/mol
   Ho: 6 Cu at 2.89–3.16 Å, 6 Ge at 2.92–3.13 Å, 8 Ho at 3.55–4.22 Å
   Cu: 4 Ge at 2.47–3.14 Å, 6 Ho at 2.89–3.16 Å
   Ge: 4 Cu at 2.47–3.14 Å, 6 Ho at 2.92–3.13 Å
2) P6_3/mmc, 55.6 Å³ per formula unit, relative energy 2.7 kJ/mol
   Ho: 6 Ge at 3.03 Å, 6 Cu at 3.03 Å, 8 Ho at 3.65–4.19 Å
   Cu: 3 Ge at 2.42 Å, 6 Ho at 3.03 Å
   Ge: 3 Cu at 2.42 Å, 6 Ho at 3.03 Å
3) P-6m2, 55.5 Å³ per formula unit, relative energy 18.2 kJ/mol
   Ho: 6 Ge at 3.03 Å, 6 Cu at 3.03 Å, 8 Ho at 3.67–4.18 Å
   Cu: 3 Ge at 2.41 Å, 6 Ho at 3.03 Å
   Ge: 3 Cu at 2.41 Å, 6 Ho at 3.03 Å